# Relaxed crystal structures (computed, ±1.2 kcal/mol per atom)

NaH2SO4
Space group Pnma (No. 62), 64 atoms in the conventional cell
Cell: a = 6.384 Å, b = 10.625 Å, c = 10.490 Å
Na ×8 at 0.5680 0.9386 0.1526; neighbours 6 O at 2.32–2.56 Å
H ×8 at 0.8167 0.9344 0.8914; neighbours 1 O at 0.97 Å
H ×8 at 0.7139 0.8769 0.7720; neighbours 1 O at 0.97 Å
S ×4 at 0.7492 0.7500 0.5430; neighbours 3 O at 1.45 Å, 1 S at 2.14 Å
S ×4 at 0.4961 0.7500 0.4099; neighbours 3 O at 1.45 Å, 1 S at 2.14 Å
O ×8 at 0.8651 0.8646 0.5186; neighbours 1 S at 1.45 Å, 2 Na at 2.35–2.56 Å
O ×4 at 0.6409 0.7500 0.6652; neighbours 1 S at 1.46 Å
O ×8 at 0.3836 0.8651 0.4392; neighbours 1 S at 1.45 Å, 1 Na at 2.37 Å
O ×4 at 0.5912 0.7500 0.2840; neighbours 1 S at 1.45 Å, 2 Na at 2.44 Å
O ×8 at 0.7507 0.9564 0.8115; neighbours 2 H at 0.97 Å, 2 Na at 2.32–2.35 Å
Volume 89.0 Å³ per formula unit, formation energy -286 kcal/mol

---

NaMgVO3
Space group P4mm (No. 99), 6 atoms in the conventional cell
Cell: a = 3.654 Å, c = 7.523 Å
Na ×1 at 0.5000 0.5000 0.5569; neighbours 4 O at 2.68 Å
Mg ×1 at 0.5000 0.5000 0.0751; neighbours 4 O at 2.01 Å
V ×1 at 0.0000 0.0000 0.8740; neighbours 5 O at 1.66–1.95 Å
O ×2 at 0.5000 0.0000 0.9653; neighbours 2 V at 1.95 Å, 2 Mg at 2.01 Å
O ×1 at 0.0000 0.0000 0.6530; neighbours 1 V at 1.66 Å, 4 Na at 2.68 Å
Volume 100.4 Å³ per formula unit, formation energy -302 kcal/mol

---

Na2MgGeO4
Space group Pc (No. 7), 16 atoms in the conventional cell
Cell: a = 5.326 Å, b = 5.613 Å, c = 8.858 Å, β = 126.88 °
Na ×2 at 0.2447 0.8277 0.8061; neighbours 5 O at 2.30–3.03 Å
Na ×2 at 0.4981 0.6788 0.5614; neighbours 4 O at 2.25–2.32 Å
Mg ×2 at 0.9820 0.3166 0.5561; neighbours 4 O at 1.93–1.96 Å
Ge ×2 at 0.7307 0.1833 0.8087; neighbours 4 O at 1.75 Å
O ×2 at 0.6705 0.2938 0.6046; neighbours 1 Ge at 1.75 Å, 1 Mg at 1.95 Å, 2 Na at 2.29–2.32 Å
O ×2 at 0.8395 0.8820 0.8371; neighbours 1 Ge at 1.76 Å, 1 Mg at 1.95 Å, 3 Na at 2.29–3.03 Å
O ×2 at 0.3770 0.2073 0.7809; neighbours 1 Ge at 1.75 Å, 1 Mg at 1.93 Å, 2 Na at 2.25–2.30 Å
O ×2 at 0.0166 0.3478 0.0099; neighbours 1 Ge at 1.76 Å, 1 Mg at 1.96 Å, 2 Na at 2.32–2.35 Å
Volume 105.9 Å³ per formula unit, formation energy -434 kcal/mol

---

MnFe3P4O16
Space group Pmn2_1 (No. 31), 48 atoms in the conventional cell
Cell: a = 11.563 Å, b = 4.758 Å, c = 9.726 Å
Mn ×2 at 0.5000 0.8227 0.7191; neighbours 6 O at 1.85–2.24 Å
Fe ×2 at 0.0000 0.8011 0.7266; neighbours 6 O at 1.91–2.14 Å
Fe ×4 at 0.2506 0.3041 0.7754; neighbours 6 O at 1.91–2.14 Å
P ×4 at 0.2479 0.8565 0.5926; neighbours 4 O at 1.51–1.56 Å
P ×2 at 0.5000 0.3545 0.9036; neighbours 4 O at 1.51–1.55 Å
P ×2 at 0.0000 0.3514 0.9094; neighbours 4 O at 1.51–1.56 Å
O ×4 at 0.2485 0.9177 0.4405; neighbours 1 P at 1.51 Å, 1 Fe at 1.92 Å
O ×4 at 0.6492 0.0066 0.6666; neighbours 1 P at 1.56 Å, 1 Mn at 2.00 Å, 1 Fe at 2.11 Å
O ×4 at 0.8543 0.0049 0.6685; neighbours 1 P at 1.56 Å, 2 Fe at 2.02–2.14 Å
O ×2 at 0.0000 0.9625 0.3773; neighbours 1 P at 1.53 Å, 1 Mn at 1.85 Å
O ×2 at 0.5000 0.9612 0.3852; neighbours 1 P at 1.51 Å, 1 Fe at 1.91 Å
O ×2 at 0.0000 0.4104 0.0632; neighbours 1 P at 1.52 Å, 1 Mn at 1.88 Å
O ×2 at 0.5000 0.4036 0.0571; neighbours 1 P at 1.51 Å, 1 Fe at 1.92 Å
O ×4 at 0.1026 0.5012 0.8355; neighbours 1 P at 1.56 Å, 2 Fe at 2.04–2.14 Å
O ×4 at 0.3962 0.4997 0.8318; neighbours 1 P at 1.55 Å, 1 Fe at 2.00 Å, 1 Mn at 2.24 Å
O ×4 at 0.2518 0.4558 0.1184; neighbours 1 P at 1.51 Å, 1 Fe at 1.91 Å
Volume 267.5 Å³ per formula unit, formation energy -1242 kcal/mol

---

LiU4As3O20
Space group I4_1md (No. 109), 112 atoms in the conventional cell
Cell: a = 7.199 Å, c = 33.846 Å
Li ×4 at 0.5000 0.5000 0.4536; neighbours 4 O at 1.91–2.08 Å
U ×4 at 0.0000 0.5000 0.4711; neighbours 7 O at 1.78–2.47 Å
U ×4 at 0.5000 0.5000 0.0284; neighbours 7 O at 1.76–2.53 Å
U ×4 at 0.0000 0.5000 0.3456; neighbours 6 O at 1.78–2.22 Å
U ×4 at 0.5000 0.5000 0.1545; neighbours 6 O at 1.77–2.29 Å
As ×4 at 0.5000 0.0000 0.0676; neighbours 4 O at 1.65–1.69 Å
As ×4 at 0.0000 0.0000 0.4313; neighbours 4 O at 1.66–1.69 Å
As ×4 at 0.5000 0.5000 0.3739; neighbours 4 O at 1.66–1.70 Å
O ×8 at 0.5000 0.1745 0.0341; neighbours 1 As at 1.69 Å, 2 U at 2.35–2.47 Å
O ×8 at 0.0000 0.8221 0.4641; neighbours 1 As at 1.69 Å, 2 U at 2.33–2.53 Å
O ×8 at 0.6912 0.0000 0.0948; neighbours 1 As at 1.65 Å, 1 U at 2.22 Å
O ×8 at 0.8079 0.0000 0.4044; neighbours 1 As at 1.66 Å, 1 U at 2.22 Å
O ×4 at 0.0000 0.5000 0.4017; neighbours 2 U at 1.90–2.35 Å
O ×4 at 0.5000 0.5000 0.0994; neighbours 2 U at 1.86–2.40 Å
O ×8 at 0.3089 0.5000 0.3462; neighbours 1 As at 1.66 Å, 1 U at 2.22 Å
O ×8 at 0.1816 0.5000 0.1559; neighbours 1 As at 1.70 Å, 1 Li at 2.08 Å, 1 U at 2.29 Å
O ×4 at 0.0000 0.5000 0.2930; neighbours 1 U at 1.78 Å
O ×4 at 0.5000 0.5000 0.2068; neighbours 1 U at 1.77 Å
O ×8 at 0.7522 0.5000 0.4712; neighbours 1 U at 1.78 Å, 1 Li at 1.91 Å
O ×8 at 0.7440 0.5000 0.0287; neighbours 1 U at 1.76 Å
Volume 438.6 Å³ per formula unit, formation energy -1652 kcal/mol

---

ScRh2Ga
Space group Fm-3m (No. 225), 16 atoms in the conventional cell
Cell: a = 6.161 Å
Sc ×4 at 0.5000 0.0000 0.0000; neighbours 8 Rh at 2.67 Å, 6 Ga at 3.08 Å
Ga ×4 at 0.0000 0.0000 0.0000; neighbours 8 Rh at 2.67 Å, 6 Sc at 3.08 Å
Rh ×8 at 0.7500 0.2500 0.2500; neighbours 4 Ga at 2.67 Å, 4 Sc at 2.67 Å, 6 Rh at 3.08 Å
Volume 58.5 Å³ per formula unit, formation energy -96 kcal/mol
Same arrangement of atoms: TiCu2Zn, LiZr2Tc, NiCuAl2, TaTc2Ga

---

BaCaTbFeO6
Space group F-43m (No. 216), 40 atoms in the conventional cell
Cell: a = 8.016 Å
Ba ×4 at 0.7500 0.7500 0.7500; neighbours 12 O at 2.84 Å
Ca ×4 at 0.2500 0.2500 0.2500; neighbours 12 O at 2.84 Å
Tb ×4 at 0.0000 0.5000 0.5000; neighbours 6 O at 2.12 Å
Fe ×4 at 0.0000 0.0000 0.5000; neighbours 6 O at 1.89 Å
O ×24 at 0.0000 0.5000 0.2353; neighbours 1 Fe at 1.89 Å, 1 Tb at 2.12 Å, 2 Ba at 2.84 Å, 2 Ca at 2.84 Å
Volume 128.8 Å³ per formula unit, formation energy -614 kcal/mol
Same arrangement of atoms: NaSrTbBiO6, KCaBiTiO6, BaCaGdBiO6, SrPrDyFeO6

---

BeB6H16
Space group P-1 (No. 2), 92 atoms in the conventional cell
Cell: a = 5.706 Å, b = 12.747 Å, c = 13.295 Å, α = 67.62 °, β = 89.86 °, γ = 89.95 °
Be ×2 at 0.5850 0.2105 0.5032; neighbours 3 H at 1.53–1.57 Å, 4 B at 1.83–1.99 Å
Be ×2 at 0.9155 0.7105 0.0028; neighbours 3 H at 1.53–1.57 Å, 4 B at 1.83–1.99 Å
B ×2 at 0.7824 0.2430 0.6071; neighbours 3 H at 1.18–1.25 Å, 2 B at 1.77–1.83 Å, 1 Be at 1.95 Å
B ×2 at 0.7174 0.7435 0.1066; neighbours 3 H at 1.18–1.25 Å, 2 B at 1.77–1.83 Å, 1 Be at 1.95 Å
B ×2 at 0.6662 0.1283 0.7268; neighbours 4 H at 1.19–1.43 Å, 2 B at 1.83 Å
B ×2 at 0.8334 0.6292 0.2265; neighbours 4 H at 1.19–1.43 Å, 2 B at 1.83 Å
B ×2 at 0.7883 0.1030 0.6109; neighbours 3 H at 1.18–1.25 Å, 2 B at 1.77–1.83 Å, 1 Be at 1.95 Å
B ×2 at 0.7120 0.6032 0.1111; neighbours 3 H at 1.18–1.25 Å, 2 B at 1.77–1.83 Å, 1 Be at 1.95 Å
B ×2 at 0.3343 0.2213 0.4147; neighbours 3 H at 1.19–1.29 Å, 2 B at 1.78–1.90 Å, 1 Be at 1.83 Å
B ×2 at 0.1669 0.7213 0.9142; neighbours 3 H at 1.19–1.29 Å, 2 B at 1.78–1.90 Å, 1 Be at 1.83 Å
B ×2 at 0.3455 0.3675 0.3016; neighbours 3 H at 1.18–1.39 Å, 2 B at 1.53–1.90 Å
B ×2 at 0.1545 0.8671 0.8005; neighbours 3 H at 1.18–1.39 Å, 2 B at 1.53–1.90 Å
B ×2 at 0.5767 0.3066 0.3451; neighbours 2 H at 1.19–1.33 Å, 2 B at 1.53–1.78 Å, 1 Be at 1.99 Å
B ×2 at 0.9239 0.8056 0.8445; neighbours 2 H at 1.19–1.33 Å, 2 B at 1.53–1.78 Å, 1 Be at 1.99 Å
H ×2 at 0.9695 0.2864 0.5948; neighbours 1 B at 1.18 Å
H ×2 at 0.5301 0.7866 0.0945; neighbours 1 B at 1.18 Å
H ×2 at 0.7131 0.0385 0.0081
H ×2 at 0.7872 0.5379 0.5070
H ×2 at 0.9780 0.0724 0.5983; neighbours 1 B at 1.18 Å
H ×2 at 0.5224 0.5724 0.0989; neighbours 1 B at 1.18 Å
H ×2 at 0.4576 0.1230 0.7334; neighbours 1 B at 1.19 Å
H ×2 at 0.0419 0.6240 0.2329; neighbours 1 B at 1.19 Å
H ×2 at 0.6945 0.2478 0.6916; neighbours 2 B at 1.25–1.42 Å
H ×2 at 0.8050 0.7488 0.1907; neighbours 2 B at 1.25–1.42 Å
H ×2 at 0.7118 0.0328 0.6989; neighbours 2 B at 1.25–1.43 Å
H ×2 at 0.7883 0.5333 0.1991; neighbours 2 B at 1.25–1.43 Å
H ×2 at 0.6442 0.0839 0.5497; neighbours 1 B at 1.25 Å, 1 Be at 1.53 Å
H ×2 at 0.8565 0.5838 0.0499; neighbours 1 B at 1.25 Å, 1 Be at 1.53 Å
H ×2 at 0.6381 0.3068 0.5422; neighbours 1 B at 1.25 Å, 1 Be at 1.53 Å
H ×2 at 0.8615 0.8071 0.0412; neighbours 1 B at 1.25 Å, 1 Be at 1.53 Å
H ×2 at 0.2808 0.1346 0.4060; neighbours 1 B at 1.19 Å
H ×2 at 0.2219 0.6345 0.9058; neighbours 1 B at 1.19 Å
H ×2 at 0.7775 0.5631 0.7598; neighbours 1 B at 1.18 Å
H ×2 at 0.7224 0.0636 0.2614; neighbours 1 B at 1.18 Å
H ×2 at 0.2787 0.3990 0.6919; neighbours 1 B at 1.19 Å
H ×2 at 0.2220 0.9004 0.1917; neighbours 1 B at 1.19 Å
H ×2 at 0.2898 0.4792 0.4440
H ×2 at 0.2097 0.9788 0.9431
H ×2 at 0.1736 0.2920 0.3620; neighbours 2 B at 1.29–1.39 Å
H ×2 at 0.3270 0.7923 0.8610; neighbours 2 B at 1.29–1.39 Å
H ×2 at 0.4794 0.3082 0.2533; neighbours 2 B at 1.33–1.39 Å
H ×2 at 0.0219 0.8070 0.7529; neighbours 2 B at 1.33–1.39 Å
H ×2 at 0.7844 0.3116 0.3426; neighbours 1 B at 1.19 Å
H ×2 at 0.7161 0.8099 0.8425; neighbours 1 B at 1.19 Å
H ×2 at 0.3101 0.2144 0.5108; neighbours 1 B at 1.25 Å, 1 Be at 1.57 Å
H ×2 at 0.1903 0.7150 0.0101; neighbours 1 B at 1.25 Å, 1 Be at 1.57 Å
Volume 223.5 Å³ per formula unit, formation energy 17 kcal/mol

* * *

# Relaxed crystal structures (±3 kJ/mol per atom)

Er3S2OF3
Space group Cc (No. 9), 36 atoms in the conventional cell
Cell: a = 5.379 Å, b = 18.692 Å, c = 5.373 Å, β = 90.73 °
Er ×4; neighbours 6 F at 2.25–2.33 Å, 2 O at 2.32 Å, 2 S at 3.61–3.65 Å
Er ×4; neighbours 1 O at 2.19 Å, 3 F at 2.25–3.02 Å, 5 S at 2.74–2.87 Å
Er ×4; neighbours 2 F at 2.27 Å, 1 O at 2.48 Å, 5 S at 2.71–2.89 Å
S ×4; neighbours 6 Er at 2.71–3.61 Å
S ×4; neighbours 6 Er at 2.74–3.65 Å
O ×4; neighbours 4 Er at 2.19–2.48 Å
F ×4; neighbours 4 Er at 2.25–3.02 Å
F ×4; neighbours 3 Er at 2.25–2.29 Å
F ×4; neighbours 4 Er at 2.27–2.85 Å
Volume 135.1 Å³ per formula unit, formation energy -3111 kJ/mol

Ti3VS4
Space group P2/m (No. 10), 8 atoms in the conventional cell
Cell: a = 5.637 Å, b = 3.258 Å, c = 6.306 Å, β = 90.01 °
Ti ×1; neighbours 6 S at 2.45 Å
Ti ×1; neighbours 6 S at 2.45 Å
Ti ×1; neighbours 6 S at 2.47 Å
V ×1; neighbours 6 S at 2.44 Å
S ×2; neighbours 2 V at 2.44 Å, 4 Ti at 2.45–2.48 Å
S ×2; neighbours 1 V at 2.44 Å, 5 Ti at 2.45–2.47 Å
Volume 115.8 Å³ per formula unit, formation energy -1132 kJ/mol